Relaxed crystal structures (computed, from a machine-learned potential, ±0.03 eV per atom)

### Zn2Cr3O8
Space group P-1 (No. 2), 13 atoms in the conventional cell
Cell: a = 4.952 Å, b = 5.797 Å, c = 5.861 Å, α = 60.88 °, β = 70.75 °, γ = 89.10 °
Zn ×2 at 0.3401 0.3109 0.3816; neighbours 4 O at 1.94–2.02 Å
Cr ×1 at 0.5000 0.0000 0.0000; neighbours 6 O at 1.84–1.95 Å
Cr ×2 at 0.9834 0.2595 0.0054; neighbours 6 O at 1.78–2.05 Å
O ×2 at 0.2206 0.6163 0.7785; neighbours 2 Cr at 1.78–1.95 Å, 1 Zn at 2.02 Å
O ×2 at 0.2484 0.1055 0.7832; neighbours 1 Zn at 1.94 Å, 3 Cr at 1.95–2.05 Å
O ×2 at 0.2309 0.6659 0.2160; neighbours 2 Cr at 1.83–1.93 Å, 1 Zn at 1.96 Å
O ×2 at 0.2512 0.1370 0.1955; neighbours 2 Cr at 1.84–1.92 Å, 1 Zn at 1.95 Å
Volume 136.6 Å³ per formula unit, formation energy -25.06 eV per formula unit

### ZnCr2O4
Space group Pmmn (No. 59), 28 atoms in the conventional cell, origin choice 2
Cell: a = 5.758 Å, b = 10.110 Å, c = 4.988 Å
Zn ×2 at 0.7500 0.2500 0.8569; neighbours 6 O at 2.03–2.24 Å
Zn ×2 at 0.7500 0.7500 0.5379; neighbours 6 O at 2.05–2.25 Å
Cr ×4 at 0.2500 0.9869 0.5115; neighbours 6 O at 1.95–2.04 Å
Cr ×4 at 0.0000 0.0000 0.0000; neighbours 6 O at 1.94–2.01 Å
O ×4 at 0.2500 0.8921 0.8552; neighbours 3 Cr at 1.94–1.96 Å, 1 Zn at 2.03 Å
O ×4 at 0.2500 0.0976 0.1904; neighbours 3 Cr at 1.95–1.99 Å, 1 Zn at 2.05 Å
O ×8 at 0.0030 0.1102 0.6656; neighbours 3 Cr at 1.97–2.04 Å, 2 Zn at 2.24 Å
Volume 72.6 Å³ per formula unit, formation energy -14.69 eV per formula unit

### ZnCr2O7
Space group P2_1 (No. 4), 20 atoms in the conventional cell
Cell: a = 6.513 Å, b = 6.301 Å, c = 7.454 Å, β = 108.60 °
Zn ×2 at 0.0343 0.0940 0.6210; neighbours 5 O at 1.98–2.08 Å
Cr ×2 at 0.9121 0.1236 0.1767; neighbours 4 O at 1.58–1.73 Å
Cr ×2 at 0.4233 0.6940 0.2417; neighbours 4 O at 1.58–1.80 Å
O ×2 at 0.5297 0.4276 0.6782; neighbours 1 Cr at 1.58 Å
O ×2 at 0.0308 0.7646 0.6172; neighbours 1 Cr at 1.71 Å, 2 Zn at 2.00–2.08 Å
O ×2 at 0.3548 0.0519 0.6939; neighbours 1 Cr at 1.64 Å, 1 Zn at 2.00 Å
O ×2 at 0.1066 0.3768 0.7728; neighbours 1 Cr at 1.61 Å, 1 Zn at 2.08 Å
O ×2 at 0.7641 0.0798 0.6895; neighbours 1 Cr at 1.63 Å, 1 Zn at 1.98 Å
O ×2 at 0.6744 0.2122 0.0131; neighbours 2 Cr at 1.73–1.80 Å
O ×2 at 0.1014 0.1504 0.0884; neighbours 1 Cr at 1.58 Å
Volume 145.0 Å³ per formula unit, formation energy -15.89 eV per formula unit

### ZnCrO2
Space group P-1 (No. 2), 16 atoms in the conventional cell
Cell: a = 2.903 Å, b = 7.756 Å, c = 8.585 Å, α = 73.72 °, β = 80.33 °, γ = 79.30 °
Zn ×2 at 0.9304 0.9395 0.2034; neighbours 5 O at 1.99–2.16 Å
Zn ×2 at 0.3043 0.3570 0.0335; neighbours 2 O at 1.96–2.09 Å
Cr ×2 at 0.2775 0.8418 0.6031; neighbours 6 O at 1.88–2.11 Å
Cr ×2 at 0.0766 0.5756 0.2739; neighbours 4 O at 1.91–2.12 Å
O ×2 at 0.1642 0.1189 0.5535; neighbours 3 Cr at 1.94–2.04 Å, 1 Zn at 1.99 Å
O ×2 at 0.3815 0.5868 0.6483; neighbours 3 Cr at 1.88–1.91 Å
O ×2 at 0.6815 0.8581 0.7800; neighbours 3 Zn at 1.96–2.16 Å, 2 Cr at 2.11 Å
O ×2 at 0.5376 0.7698 0.1585; neighbours 3 Zn at 2.04–2.09 Å, 2 Cr at 2.12 Å
Volume 45.2 Å³ per formula unit, formation energy -6.73 eV per formula unit

### Zn2Cr9O13
Space group P1 (No. 1), 24 atoms in the conventional cell
Cell: a = 3.002 Å, b = 5.143 Å, c = 16.439 Å, α = 98.42 °, β = 91.44 °, γ = 93.32 °
Zn ×1 at 0.5047 0.5049 0.7710; neighbours 4 O at 1.98–2.05 Å
Zn ×1 at 0.5024 0.4752 0.2252; neighbours 4 O at 1.97–2.04 Å
Cr ×1 at 0.4858 0.0196 0.5028; neighbours 6 O at 1.95–2.03 Å
Cr ×1 at 0.4278 0.7011 0.9584; neighbours 5 O at 1.98–2.22 Å
Cr ×1 at 0.5826 0.2696 0.0371; neighbours 5 O at 1.97–2.23 Å
Cr ×1 at 0.2237 0.5000 0.5851; neighbours 4 O at 1.98–2.01 Å
Cr ×1 at 0.7905 0.5339 0.4194; neighbours 4 O at 1.96–2.19 Å
Cr ×1 at 0.9971 0.0920 0.8747; neighbours 6 O at 1.98–2.12 Å
Cr ×1 at 0.0117 0.8752 0.1218; neighbours 6 O at 1.92–2.25 Å
Cr ×1 at 0.9613 0.9916 0.6651; neighbours 6 O at 1.98–2.23 Å
Cr ×1 at 0.0307 0.0290 0.3313; neighbours 5 O at 2.02–2.22 Å
O ×1 at 0.0041 0.9875 0.9948; neighbours 6 Cr at 2.04–2.25 Å
O ×1 at 0.9817 0.2420 0.7686; neighbours 2 Cr at 1.98–2.01 Å, 2 Zn at 2.01–2.02 Å
O ×1 at 0.0256 0.7226 0.2215; neighbours 2 Cr at 1.92–2.22 Å, 2 Zn at 1.97 Å
O ×1 at 0.5319 0.3287 0.9165; neighbours 4 Cr at 1.98–2.05 Å
O ×1 at 0.4756 0.6418 0.0759; neighbours 4 Cr at 1.97–2.01 Å
O ×1 at 0.4665 0.8314 0.8508; neighbours 1 Zn at 1.98 Å, 3 Cr at 1.98–2.01 Å
O ×1 at 0.5420 0.1364 0.1445; neighbours 3 Cr at 1.99–2.01 Å, 1 Zn at 2.04 Å
O ×1 at 0.4396 0.7483 0.6837; neighbours 3 Cr at 1.98–2.01 Å, 1 Zn at 2.05 Å
O ×1 at 0.5626 0.2906 0.3215; neighbours 3 Cr at 1.97–2.05 Å, 1 Zn at 1.97 Å
O ×1 at 0.4778 0.1878 0.6219; neighbours 4 Cr at 1.98–2.02 Å
O ×1 at 0.5022 0.8416 0.3896; neighbours 4 Cr at 1.95–2.13 Å
O ×1 at 0.9636 0.7936 0.5353; neighbours 5 Cr at 2.01–2.23 Å
O ×1 at 0.0083 0.2557 0.4835; neighbours 4 Cr at 1.98–2.02 Å
Volume 250.5 Å³ per formula unit, formation energy -47.16 eV per formula unit

### ZnCr2O4
Space group Cm (No. 8), 112 atoms in the conventional cell
Cell: a = 10.113 Å, b = 5.905 Å, c = 19.947 Å, β = 103.74 °
Zn ×2 at 0.1590 0.5000 0.9703; neighbours 4 O at 1.94–2.01 Å
Zn ×2 at 0.6251 0.5000 0.8748; neighbours 6 O at 2.03–2.11 Å
Zn ×2 at 0.8965 0.0000 0.7193; neighbours 4 O at 1.94–2.01 Å
Zn ×2 at 0.8652 0.5000 0.6256; neighbours 6 O at 2.05–2.12 Å
Zn ×2 at 0.6236 0.0000 0.3756; neighbours 6 O at 2.08–2.09 Å
Zn ×2 at 0.9937 0.5000 0.5011; neighbours 6 O at 2.08 Å
Zn ×2 at 0.8855 0.0000 0.1250; neighbours 6 O at 2.00–2.13 Å
Zn ×2 at 0.7549 0.0000 0.2495; neighbours 6 O at 2.07–2.10 Å
Cr ×4 at 0.8774 0.7534 0.8751; neighbours 6 O at 1.95–2.01 Å
Cr ×2 at 0.7455 0.5000 0.7493; neighbours 6 O at 1.94–2.03 Å
Cr ×2 at 0.6538 0.5000 0.4699; neighbours 4 O at 1.86–1.96 Å
Cr ×4 at 0.6166 0.2520 0.6261; neighbours 6 O at 1.95–2.01 Å
Cr ×2 at 0.0910 0.5000 0.7794; neighbours 4 O at 1.88–1.99 Å
Cr ×2 at 0.4190 0.0000 0.2212; neighbours 4 O at 1.86–1.96 Å
Cr ×4 at 0.8730 0.2498 0.3752; neighbours 6 O at 1.99 Å
Cr ×2 at 0.8330 0.0000 0.5311; neighbours 4 O at 1.85–1.96 Å
Cr ×4 at 0.6356 0.2491 0.1242; neighbours 6 O at 1.96–2.00 Å
Cr ×2 at 0.5923 0.5000 0.2797; neighbours 4 O at 1.86–1.96 Å
Cr ×2 at 0.5063 0.5000 0.9980; neighbours 6 O at 1.95–2.02 Å
Cr ×2 at 0.3521 0.0000 0.0282; neighbours 4 O at 1.88–2.00 Å
O ×4 at 0.0575 0.2272 0.9379; neighbours 2 Zn at 1.94–2.06 Å, 2 Cr at 1.95 Å
O ×2 at 0.9282 0.0000 0.8205; neighbours 2 Cr at 1.96 Å, 2 Zn at 1.97–2.03 Å
O ×2 at 0.3267 0.5000 0.9324; neighbours 3 Cr at 1.97–1.99 Å, 1 Zn at 2.01 Å
O ×2 at 0.9281 0.5000 0.8188; neighbours 4 Cr at 1.99–2.03 Å
O ×4 at 0.7964 0.7236 0.6885; neighbours 2 Zn at 1.94–2.05 Å, 2 Cr at 1.94 Å
O ×4 at 0.1915 0.2375 0.8107; neighbours 3 Cr at 1.88–2.02 Å, 1 Zn at 2.11 Å
O ×2 at 0.6610 0.5000 0.5674; neighbours 3 Cr at 1.93–1.99 Å, 1 Zn at 2.12 Å
O ×2 at 0.8273 0.5000 0.9311; neighbours 3 Cr at 1.89–2.00 Å, 1 Zn at 2.09 Å
O ×2 at 0.5665 0.5000 0.6834; neighbours 3 Cr at 1.97–2.00 Å, 1 Zn at 2.01 Å
O ×4 at 0.5582 0.2375 0.4379; neighbours 2 Cr at 1.86–1.99 Å, 2 Zn at 2.08 Å
O ×2 at 0.6789 0.0000 0.5741; neighbours 3 Cr at 1.95–2.00 Å, 1 Zn at 2.08 Å
O ×4 at 0.4287 0.2390 0.5639; neighbours 2 Cr at 1.85–2.01 Å, 2 Zn at 2.07–2.09 Å
O ×2 at 0.4219 0.0000 0.3186; neighbours 3 Cr at 1.94–1.99 Å, 1 Zn at 2.09 Å
O ×2 at 0.0692 0.5000 0.6824; neighbours 3 Cr at 1.89–1.99 Å, 1 Zn at 2.10 Å
O ×2 at 0.8096 0.5000 0.4270; neighbours 3 Cr at 1.96–1.99 Å, 1 Zn at 2.09 Å
O ×2 at 0.9372 0.0000 0.3232; neighbours 3 Cr at 1.96–2.00 Å, 1 Zn at 2.07 Å
O ×4 at 0.8210 0.2419 0.1874; neighbours 2 Cr at 1.86–2.00 Å, 2 Zn at 2.10 Å
O ×4 at 0.6870 0.2370 0.3117; neighbours 2 Cr at 1.86–2.00 Å, 2 Zn at 2.09 Å
O ×2 at 0.6910 0.0000 0.0717; neighbours 2 Cr at 1.96 Å, 2 Zn at 1.97–2.00 Å
O ×2 at 0.8244 0.0000 0.4320; neighbours 3 Cr at 1.96–1.99 Å, 1 Zn at 2.08 Å
O ×2 at 0.5709 0.0000 0.1756; neighbours 3 Cr at 1.96–1.99 Å, 1 Zn at 2.08 Å
O ×2 at 0.1878 0.0000 0.0679; neighbours 4 Cr at 2.00–2.02 Å
O ×4 at 0.4522 0.7362 0.0591; neighbours 3 Cr at 1.88–2.01 Å, 1 Zn at 2.13 Å
O ×2 at 0.5842 0.5000 0.1806; neighbours 3 Cr at 1.96–2.00 Å, 1 Zn at 2.05 Å
Volume 72.3 Å³ per formula unit, formation energy -14.43 eV per formula unit

### ZnCr2O4
Space group R3m (No. 160), 42 atoms in the conventional cell
Cell: a = 5.859 Å, c = 14.629 Å
Zn ×3 at 0.3333 0.6667 0.6692; neighbours 4 O at 1.94–2.02 Å
Zn ×3 at 0.6667 0.3333 0.9591; neighbours 6 O at 2.05–2.11 Å
Cr ×3 at 0.3333 0.6667 0.9138; neighbours 4 O at 1.88–2.02 Å
Cr ×9 at 0.8352 0.6705 0.7909; neighbours 6 O at 1.95–2.01 Å
O ×9 at 0.5061 0.4939 0.8675; neighbours 3 Cr at 1.88–2.01 Å, 1 Zn at 2.11 Å
O ×3 at 0.6667 0.3333 0.7186; neighbours 4 Cr at 2.01 Å
O ×3 at 0.0000 0.0000 0.8646; neighbours 3 Cr at 1.99 Å, 1 Zn at 2.02 Å
O ×9 at 0.1543 0.3086 0.7164; neighbours 2 Zn at 1.94–2.05 Å, 2 Cr at 1.95 Å
Volume 72.5 Å³ per formula unit, formation energy -14.87 eV per formula unit

### ZnCr5O7
Space group P2_1 (No. 4), 26 atoms in the conventional cell
Cell: a = 2.997 Å, b = 17.734 Å, c = 5.151 Å, β = 94.48 °
Zn ×2 at 0.0491 0.7534 0.6158; neighbours 4 O at 1.95–2.08 Å
Cr ×2 at 0.2883 0.5756 0.5833; neighbours 4 O at 1.97–2.16 Å
Cr ×2 at 0.4490 0.1562 0.8809; neighbours 5 O at 2.02–2.26 Å
Cr ×2 at 0.9710 0.4998 0.0307; neighbours 6 O at 1.97–2.03 Å
Cr ×2 at 0.5888 0.8498 0.0673; neighbours 6 O at 1.91–2.28 Å
Cr ×2 at 0.6873 0.4224 0.4749; neighbours 4 O at 1.99–2.02 Å
O ×2 at 0.5649 0.9710 0.2132; neighbours 5 Cr at 2.01–2.28 Å
O ×2 at 0.4939 0.0177 0.7220; neighbours 4 Cr at 1.98–2.03 Å
O ×2 at 0.1217 0.8310 0.3189; neighbours 3 Cr at 2.00 Å, 1 Zn at 2.08 Å
O ×2 at 0.9070 0.1670 0.6151; neighbours 1 Zn at 1.95 Å, 3 Cr at 1.98–2.05 Å
O ×2 at 0.0552 0.8926 0.8538; neighbours 4 Cr at 1.99–2.02 Å
O ×2 at 0.9930 0.1040 0.0972; neighbours 4 Cr at 1.97–2.12 Å
O ×2 at 0.5817 0.7595 0.8648; neighbours 2 Cr at 1.91–2.26 Å, 2 Zn at 1.97 Å
Volume 136.5 Å³ per formula unit, formation energy -25.36 eV per formula unit